## Relaxed crystal structures (calculated, from a machine-learned potential, ±0.05 eV/atom)

VGeO3
Space group C2/c (No. 15), 40 atoms in the conventional cell
Cell: a = 9.737 Å, b = 9.031 Å, c = 5.176 Å, β = 100.00 °
V ×4; neighbours 6 O at 2.10–2.23 Å
V ×4; neighbours 6 O at 2.08–2.16 Å
Ge ×8; neighbours 4 O at 1.70–1.80 Å
O ×8; neighbours 1 Ge at 1.74 Å, 3 V at 2.13–2.16 Å
O ×8; neighbours 2 Ge at 1.80 Å, 1 V at 2.23 Å
O ×8; neighbours 1 Ge at 1.70 Å, 2 V at 2.08–2.10 Å
Volume 56.0 Å³ per formula unit, formation energy -2.077 eV/atom

---

Li3MnVP4O14
Space group P1 (No. 1), 23 atoms in the conventional cell
Cell: a = 4.945 Å, b = 6.987 Å, c = 8.181 Å, α = 89.29 °, β = 89.94 °, γ = 70.80 °
Li ×1; neighbours 4 O at 1.91–2.02 Å
Li ×1; neighbours 4 O at 1.90–2.08 Å
Li ×1; neighbours 4 O at 1.95–2.13 Å
Mn ×1; neighbours 6 O at 2.05–2.35 Å
V ×1; neighbours 6 O at 1.96–2.06 Å
P ×1; neighbours 4 O at 1.50–1.60 Å
P ×1; neighbours 4 O at 1.49–1.61 Å
P ×1; neighbours 4 O at 1.49–1.60 Å
P ×1; neighbours 4 O at 1.51–1.60 Å
O ×1; neighbours 1 P at 1.53 Å, 1 V at 2.00 Å, 1 Li at 2.04 Å
O ×1; neighbours 1 P at 1.52 Å, 1 V at 1.96 Å, 1 Li at 2.02 Å
O ×1; neighbours 1 P at 1.50 Å, 1 Li at 1.91 Å, 1 Mn at 2.18 Å
O ×1; neighbours 1 P at 1.53 Å, 1 V at 1.97 Å, 1 Li at 2.00 Å
O ×1; neighbours 1 P at 1.52 Å, 1 Li at 1.97 Å, 1 V at 1.99 Å
O ×1; neighbours 1 P at 1.49 Å, 1 V at 2.01 Å
O ×1; neighbours 2 P at 1.60 Å
O ×1; neighbours 2 P at 1.60 Å
O ×1; neighbours 1 P at 1.53 Å, 1 Li at 1.90 Å, 1 Mn at 2.15 Å
O ×1; neighbours 1 P at 1.52 Å, 2 Li at 1.96 Å, 1 Mn at 2.35 Å
O ×1; neighbours 1 P at 1.51 Å, 1 Li at 1.99 Å, 1 Mn at 2.11 Å
O ×1; neighbours 1 P at 1.52 Å, 1 Li at 1.95 Å, 1 V at 2.06 Å
O ×1; neighbours 1 P at 1.52 Å, 2 Li at 2.08–2.13 Å, 1 Mn at 2.19 Å
O ×1; neighbours 1 P at 1.49 Å, 1 Mn at 2.05 Å
Volume 266.9 Å³ per formula unit, formation energy -2.597 eV/atom

---

Mn3SnC
Space group Pm-3m (No. 221), 5 atoms in the conventional cell
Cell: a = 3.981 Å
Mn ×3; neighbours 2 C at 1.99 Å, 8 Mn at 2.81 Å, 4 Sn at 2.81 Å
Sn ×1; neighbours 12 Mn at 2.81 Å
C ×1; neighbours 6 Mn at 1.99 Å
Volume 63.1 Å³ per formula unit, formation energy -0.066 eV/atom

---

KInP2O7
Space group P2_1/c (No. 14), 44 atoms in the conventional cell
Cell: a = 7.365 Å, b = 10.420 Å, c = 8.400 Å, β = 106.83 °
K ×4; neighbours 10 O at 2.70–3.44 Å
In ×4; neighbours 6 O at 2.08–2.14 Å
P ×4; neighbours 4 O at 1.51–1.61 Å
P ×4; neighbours 4 O at 1.49–1.61 Å
O ×4; neighbours 1 P at 1.49 Å, 1 In at 2.08 Å, 1 K at 3.16 Å
O ×4; neighbours 1 P at 1.51 Å, 1 In at 2.11 Å, 2 K at 3.06–3.33 Å
O ×4; neighbours 1 P at 1.51 Å, 1 In at 2.13 Å, 1 K at 3.25 Å
O ×4; neighbours 2 P at 1.61 Å, 1 K at 3.44 Å
O ×4; neighbours 1 P at 1.52 Å, 1 In at 2.13 Å, 1 K at 2.76 Å
O ×4; neighbours 1 P at 1.52 Å, 1 In at 2.14 Å, 2 K at 2.70–3.00 Å
O ×4; neighbours 1 P at 1.52 Å, 1 In at 2.14 Å, 2 K at 2.71–2.91 Å
Volume 154.3 Å³ per formula unit, formation energy -2.502 eV/atom